## Crystal structures (computed, ±1.2 kcal/mol per atom)

### Ca2ZnSn
Space group Fm-3m (No. 225), 16 atoms in the conventional cell
Cell: a = 7.514 Å
Ca ×8 at 0.7500 0.2500 0.2500
Zn ×4 at 0.0000 0.5000 0.5000
Sn ×4 at 0.0000 0.5000 0.0000
Volume 106.1 Å³ per formula unit, formation energy −47 kcal/mol
Same arrangement of atoms: LiSr2Pb, LiLu2Pd, LiPm2Ge, Eu2CdTl

---

### CaZnSn
Space group P6_3/mmc (No. 194), 6 atoms in the conventional cell
Cell: a = 4.543 Å, c = 8.259 Å
Ca ×2 at 0.0000 0.0000 0.0000
Zn ×2 at 0.6667 0.3333 0.2500
Sn ×2 at 0.6667 0.3333 0.7500
Volume 73.8 Å³ per formula unit, formation energy −37 kcal/mol
Same arrangement of atoms: CaAuSb, NaAuTe

---

### Sr3Ca
Space group P6_3/mmc (No. 194), 8 atoms in the conventional cell
Cell: a = 8.345 Å, c = 6.867 Å
Sr ×6 at 0.3368 0.1684 0.7500
Ca ×2 at 0.6667 0.3333 0.2500
Volume 207.1 Å³ per formula unit, formation energy 1 kcal/mol
Same arrangement of atoms: MgZr3, Ac3Pr, ReOs3, K3Ti

---

### SrCa
Space group P-6m2 (No. 187), 2 atoms in the conventional cell
Cell: a = 4.095 Å, c = 6.718 Å
Sr ×1 at 0.0000 0.0000 0.0000
Ca ×1 at 0.3333 0.6667 0.5000
Volume 97.6 Å³ per formula unit, formation energy 1 kcal/mol
Same arrangement of atoms: CrRu, NaAc, TcRe, SmHf

---

### SrCa3
Space group I4/mmm (No. 139), 8 atoms in the conventional cell
Cell: a = 5.688 Å, c = 11.275 Å
Sr ×2 at 0.0000 0.0000 0.0000
Ca ×4 at 0.0000 0.5000 0.2500
Ca ×2 at 0.5000 0.5000 0.0000
Volume 182.4 Å³ per formula unit, formation energy 1 kcal/mol
Same arrangement of atoms: K3Sm, PdPb3, TlIn3, KNd3

---

### SrCa3
Space group Pm-3m (No. 221), 4 atoms in the conventional cell
Cell: a = 5.671 Å
Sr ×1 at 0.0000 0.0000 0.0000
Ca ×3 at 0.0000 0.5000 0.5000
Volume 182.4 Å³ per formula unit, formation energy 1 kcal/mol
Same arrangement of atoms: Hf3Pb, Pr3Y, Rb3Tm, Pm3Y

---

### SrCaTl2
Space group Fm-3m (No. 225), 16 atoms in the conventional cell
Cell: a = 7.836 Å
Sr ×4 at 0.0000 0.0000 0.5000
Ca ×4 at 0.0000 0.0000 0.0000
Tl ×8 at 0.7500 0.2500 0.2500
Volume 120.3 Å³ per formula unit, formation energy −49 kcal/mol
Same arrangement of atoms: LaEuAu2, YAu2Cd, YErZn2, LiSmTl2

---

### SrCaZn2
Space group Amm2 (No. 38), 8 atoms in the conventional cell
Cell: a = 4.458 Å, b = 4.383 Å, c = 11.878 Å
Sr ×2 at 0.5000 0.0000 0.4761
Ca ×2 at 0.0000 0.5000 0.2663
Zn ×2 at 0.0000 0.5000 0.5676
Zn ×2 at 0.5000 0.0000 0.1900
Volume 116.0 Å³ per formula unit, formation energy −16 kcal/mol